Lowest-energy products of mixtures of solids, 0 K (computed, machine-learned potential)

Sb2S3 + 3 Tl2S -> 2 Tl3SbS3
Formation energies (kJ/mol): Sb2S3 -147; Tl2S -84; Tl3SbS3 -228.
ΔE = 2×(-228) − 1×(-147) − 3×(-84) = -57 ± 30 kJ/mol

3 SiS2 + 4 La -> 3 Si + 2 La2S3
Formation energies (kJ/mol): SiS2 -227.7; La 0.0; Si 0.0; La2S3 -1201.4.
ΔE = 3×(0.0) + 2×(-1201.4) − 3×(-227.7) − 4×(0.0) ≈ -1720 ± 40 kJ/mol

LiBr + WBr6: no products of lower energy found

* * *

3 Sb2S3 + 3 Eu2S3 -> S + Eu6Sb6S17   -1.18 ± 1 eV
In2O3 + Cr2O3: no products of lower energy found
ZrO2 + 2 P2O5 -> ZrP4O12   -2.91 ± 0.3 eV

* * *

Polymorphs of Sb2S3O12 (±7 meV/atom)

a) R-3, 255.3 Å³ per formula unit, energy above the lowest 26 meV/atom; a = 8.975 Å, c = 21.961 Å
   Sb: 3 O at 2.06–2.08 Å
   S: 4 O at 1.44–1.52 Å
   O: 1 S at 1.44–1.52 Å, 0 to 1 Sb at 2.06–2.08 Å
b) P-1, 238.2 Å³ per formula unit, energy above the lowest 26 meV/atom; a = 7.758 Å, b = 8.050 Å, c = 9.250 Å, α = 70.0 °, β = 70.3 °, γ = 64.1 °
   Sb: 3 O at 2.03–2.10 Å
   S: 4 O at 1.43–1.53 Å
   O: 1 S at 1.43–1.53 Å, 0 to 1 Sb at 2.03–2.10 Å
c) Pbca, 239.8 Å³ per formula unit, energy above the lowest 33 meV/atom; a = 8.815 Å, b = 8.815 Å, c = 24.692 Å
   Sb: 3 to 4 O at 2.02–2.38 Å
   S: 4 O at 1.43–1.55 Å
   O: 1 S at 1.43–1.55 Å, 0 to 1 Sb at 2.02–2.38 Å
d) P2_1/c, 235.5 Å³ per formula unit, energy above the lowest 24 meV/atom; a = 8.181 Å, b = 9.286 Å, c = 14.848 Å, β = 123.4 °
   Sb: 4 to 5 O at 2.03–2.41 Å
   S: 4 O at 1.43–1.54 Å
   O: 1 S at 1.43–1.54 Å, 0 to 1 Sb at 2.03–2.41 Å
e) R-3c, 243.6 Å³ per formula unit, energy above the lowest 24 meV/atom; a = 9.210 Å, c = 19.900 Å
   Sb: 3 O at 2.04 Å
   S: 4 O at 1.44–1.51 Å
   O: 1 S at 1.44–1.51 Å, 0 to 1 Sb at 2.04 Å
f) P2_1/c, 217.8 Å³ per formula unit, energy above the lowest 0 meV/atom; a = 12.961 Å, b = 4.727 Å, c = 17.596 Å, β = 126.1 °
   Sb: 4 O at 2.02–2.41 Å
   S: 4 O at 1.44–1.52 Å
   O: 1 S at 1.44–1.52 Å, 0 to 1 Sb at 2.02–2.41 Å

* * *

Polymorphs of Li3SbS3 (±5 kJ/mol)

a) P2_1/c, 139.5 Å³ per formula unit, relative energy 36.0 kJ/mol; a = 4.134 Å, b = 11.884 Å, c = 11.700 Å, β = 103.9 °
   Li (0.337, 0.542, 0.378): 4 S at 2.40–2.60 Å
   Li (0.283, 0.035, 0.393): 4 S at 2.41–2.56 Å
   Li (0.997, 0.776, 0.983): 4 S at 2.43–2.48 Å
   Sb (0.560, 0.294, 0.242): 3 S at 2.43–2.45 Å
   S (0.435, 0.347, 0.428): 4 Li at 2.40–2.60 Å, 1 Sb at 2.43 Å
   S (0.197, 0.413, 0.095): 1 Sb at 2.44 Å, 4 Li at 2.48–2.56 Å
   S (0.231, 0.121, 0.203): 4 Li at 2.40–2.49 Å, 1 Sb at 2.45 Å
b) R-3, 144.0 Å³ per formula unit, relative energy 48.8 kJ/mol; a = 7.072 Å, c = 19.942 Å
   Li (0.981, 0.696, 0.381): 4 S at 2.45–2.47 Å
   Sb (0.667, 0.333, 0.525): 3 S at 2.48 Å
   S (0.355, 0.976, 0.410): 4 Li at 2.45–2.47 Å, 1 Sb at 2.48 Å
c) P2_13, 159.0 Å³ per formula unit, relative energy 56.3 kJ/mol; a = 8.601 Å
   Li (0.935, 0.935, 0.935): 3 S at 2.35 Å
   Li (0.280, 0.220, 0.780): 3 S at 2.39 Å
   Li (0.263, 0.763, 0.737): 3 S at 2.43 Å
   Sb (0.027, 0.973, 0.473): 3 S at 2.41 Å
   S (0.998, 0.238, 0.388): 3 Li at 2.35–2.43 Å, 1 Sb at 2.41 Å
d) R3m, 135.0 Å³ per formula unit, relative energy 28.4 kJ/mol; a = 10.520 Å, c = 4.226 Å
   Li (0.957, 0.479, 0.027): 4 S at 2.47–2.54 Å
   Sb (0.333, 0.667, 0.798): 3 S at 2.43 Å
   S (0.765, 0.882, 0.862): 1 Sb at 2.43 Å, 4 Li at 2.47–2.54 Å
e) P2_1/c, 143.1 Å³ per formula unit, relative energy 52.6 kJ/mol; a = 6.024 Å, b = 15.479 Å, c = 8.401 Å, β = 133.1 °
   Li (0.270, 0.677, 0.980): 4 S at 2.32–2.65 Å
   Li (0.093, 0.437, 0.692): 3 S at 2.47–2.54 Å
   Li (0.949, 0.737, 0.566): 4 S at 2.34–2.55 Å
   Sb (0.658, 0.909, 0.244): 3 S at 2.44–2.47 Å
   S (0.094, 0.894, 0.634): 3 Li at 2.42–2.51 Å, 1 Sb at 2.44 Å
   S (0.281, 0.245, 0.796): 4 Li at 2.32–2.65 Å, 1 Sb at 2.47 Å
   S (0.781, 0.408, 0.290): 4 Li at 2.45–2.55 Å, 1 Sb at 2.46 Å
f) Pna2_1, 133.0 Å³ per formula unit, relative energy 0.0 kJ/mol; a = 7.869 Å, b = 6.742 Å, c = 10.028 Å
   Li (0.057, 0.041, 0.725): 5 S at 2.48–2.76 Å
   Li (0.912, 0.653, 0.682): 4 S at 2.41–2.48 Å
   Li (0.760, 0.626, 0.385): 4 S at 2.40–2.56 Å
   Sb (0.733, 0.105, 0.500): 3 S at 2.42–2.44 Å
   S (0.838, 0.304, 0.684): 1 Sb at 2.42 Å, 4 Li at 2.42–2.51 Å
   S (0.965, 0.863, 0.492): 5 Li at 2.41–2.76 Å, 1 Sb at 2.44 Å
   S (0.820, 0.297, 0.307): 4 Li at 2.40–2.61 Å, 1 Sb at 2.43 Å

* * *

Crystal structures (±3 kJ/mol per atom)

### Li5SbS4
Space group Pbca (No. 61), 80 atoms in the conventional cell
Cell: a = 9.574 Å, b = 12.108 Å, c = 12.624 Å
Li ×8; neighbours 4 S at 2.46–2.54 Å
Li ×8; neighbours 4 S at 2.41–2.53 Å
Li ×8; neighbours 4 S at 2.49–2.63 Å
Li ×8; neighbours 4 S at 2.38–2.54 Å
Li ×8; neighbours 4 S at 2.34–2.49 Å
Sb ×8; neighbours 4 S at 2.43–2.91 Å
S ×8; neighbours 5 Li at 2.34–2.49 Å, 1 Sb at 2.91 Å
S ×8; neighbours 1 Sb at 2.43 Å, 5 Li at 2.45–2.63 Å
S ×8; neighbours 5 Li at 2.43–2.62 Å, 1 Sb at 2.45 Å
S ×8; neighbours 5 Li at 2.41–2.52 Å, 1 Sb at 2.58 Å
Volume 182.9 Å³ per formula unit, formation energy -1137 kJ/mol

### Li8SbS6
Space group P6_3cm (No. 185), 30 atoms in the conventional cell
Cell: a = 6.976 Å, c = 13.184 Å
Li ×6; neighbours 4 S at 2.44–2.57 Å
Li ×6; neighbours 4 S at 2.41–2.73 Å
Li ×4; neighbours 4 S at 2.39–2.44 Å
Sb ×2; neighbours 4 S at 2.46–2.49 Å
S ×6; neighbours 4 Li at 2.39–2.46 Å, 1 Sb at 2.46 Å
S ×4; neighbours 7 Li at 2.42–2.44 Å
S ×2; neighbours 1 Sb at 2.49 Å, 6 Li at 2.57–2.73 Å
Volume 277.8 Å³ per formula unit, formation energy -1742 kJ/mol

* * *

Bond lengths by coordination number

| bond | neighbours | average length, median (Å) | average length, middle 80% (Å) | crystals | example |
| --- | --- | --- | --- | --- | --- |
| Sb(III)–S | 3 | 2.47 | 2.43–2.50 | 47 | K2Ag3Sb3S7 |
| Sb(III)–S | 4 | 2.60 | 2.58–2.63 | 17 | Cd2Sb6S11 |

* * *

Lowest-energy products of mixtures of solids, 0 K

Sb2S3 + 3 Be ⟶ 2 Sb + 3 BeS   -626 ± 30 kJ/mol
2 Sb2O3 + 3 Pu ⟶ 4 Sb + 3 PuO2   -1703 ± 20 kJ/mol

* * *

Polymorphs of Sb2S2O (±7 meV/atom)

A) P-1, 108.6 Å³ per formula unit, energy above the lowest 0 meV/atom; a = 5.770 Å, b = 8.111 Å, c = 10.653 Å, α = 101.0 °, β = 102.9 °, γ = 110.6 °
   Sb: 1 to 3 S at 2.44–2.61 Å, 0 to 3 O at 2.01–2.17 Å
   S: 2 Sb at 2.44–2.61 Å
   O: 3 Sb at 2.01–2.17 Å
B) P-1, 107.0 Å³ per formula unit, energy above the lowest 4 meV/atom; a = 4.062 Å, b = 5.742 Å, c = 10.000 Å, α = 78.9 °, β = 89.8 °, γ = 69.6 °
   Sb: 0 to 3 O at 2.01–2.16 Å, 1 to 4 S at 2.44–2.89 Å
   S: 2 to 3 Sb at 2.44–2.89 Å
   O: 3 Sb at 2.01–2.16 Å